Crystal structures (calculated, machine-learned potential, ±3 kJ/mol per atom)

### Mg6CdTiO8
Space group P4/mmm (No. 123), 16 atoms in the conventional cell
Cell: a = 4.311 Å, c = 8.633 Å
Mg ×1 at 0.0000 0.0000 0.5000; neighbours 6 O at 2.08–2.16 Å
Mg ×1 at 0.5000 0.5000 0.5000; neighbours 6 O at 2.02–2.16 Å
Mg ×4 at 0.5000 0.0000 0.7405; neighbours 6 O at 2.08–2.24 Å
Ti ×1 at 0.0000 0.0000 0.0000; neighbours 6 O at 2.16–2.24 Å
Cd ×1 at 0.5000 0.5000 0.0000; neighbours 6 O at 2.16–2.29 Å
O ×2 at 0.0000 0.0000 0.7407; neighbours 5 Mg at 2.08–2.16 Å, 1 Ti at 2.24 Å
O ×2 at 0.5000 0.5000 0.7344; neighbours 5 Mg at 2.02–2.16 Å, 1 Cd at 2.29 Å
O ×2 at 0.5000 0.0000 0.0000; neighbours 2 Cd at 2.16 Å, 2 Ti at 2.16 Å, 2 Mg at 2.24 Å
O ×2 at 0.5000 0.0000 0.5000; neighbours 6 Mg at 2.08–2.16 Å
Volume 160.5 Å³ per formula unit, formation energy -4183 kJ/mol
Same arrangement of atoms: Mg6CuNbO8, CaMg6FeO8, Mg6ZnFeO8, SrMg6CuO8

### Mg14CdTiO16
Space group P4/mmm (No. 123), 32 atoms in the conventional cell
Cell: a = 8.497 Å, c = 4.246 Å
Mg ×2 at 0.5000 0.0000 0.0000; neighbours 6 O at 2.01–2.12 Å
Mg ×4 at 0.5000 0.7530 0.5000; neighbours 6 O at 2.10–2.15 Å
Mg ×4 at 0.0000 0.7452 0.5000; neighbours 6 O at 2.08–2.16 Å
Mg ×4 at 0.7488 0.7488 0.0000; neighbours 6 O at 2.11–2.14 Å
Ti ×1 at 0.5000 0.5000 0.0000; neighbours 6 O at 2.12–2.17 Å
Cd ×1 at 0.0000 0.0000 0.0000; neighbours 6 O at 2.12–2.24 Å
O ×4 at 0.7550 0.5000 0.0000; neighbours 5 Mg at 2.08–2.12 Å, 1 Ti at 2.17 Å
O ×4 at 0.7364 0.0000 0.0000; neighbours 5 Mg at 2.01–2.14 Å, 1 Cd at 2.24 Å
O ×4 at 0.7502 0.7502 0.5000; neighbours 6 Mg at 2.12 Å
O ×1 at 0.5000 0.5000 0.5000; neighbours 2 Ti at 2.12 Å, 4 Mg at 2.15 Å
O ×2 at 0.5000 0.0000 0.5000; neighbours 6 Mg at 2.08–2.12 Å
O ×1 at 0.0000 0.0000 0.5000; neighbours 2 Cd at 2.12 Å, 4 Mg at 2.16 Å
Volume 306.6 Å³ per formula unit, formation energy -9008 kJ/mol
Same arrangement of atoms: LiMg14BiO16, Mg14CuSnO16, SrMg14FeO16, NaMg14LaO16

### MgCdV2O6
Space group Cm (No. 8), 20 atoms in the conventional cell
Cell: a = 9.505 Å, b = 3.898 Å, c = 6.783 Å, β = 116.63 °
Mg ×2 at 0.0485 0.5000 0.7525; neighbours 6 O at 1.96–2.28 Å
V ×2 at 0.2065 0.0000 0.6231; neighbours 6 O at 1.67–2.16 Å
V ×2 at 0.8286 0.0000 0.3866; neighbours 6 O at 1.69–2.21 Å
Cd ×2 at 0.5359 0.5000 0.0559; neighbours 6 O at 2.12–2.50 Å
O ×2 at 0.0330 0.0000 0.7170; neighbours 2 Mg at 1.96 Å, 2 V at 2.02–2.21 Å, 1 Cd at 2.29 Å
O ×2 at 0.9843 0.0000 0.3289; neighbours 2 V at 1.69–2.16 Å, 1 Cd at 2.12 Å
O ×2 at 0.3624 0.0000 0.8715; neighbours 1 V at 1.67 Å, 1 Mg at 2.25 Å, 2 Cd at 2.50 Å
O ×2 at 0.6677 0.0000 0.1023; neighbours 1 V at 1.85 Å, 1 Mg at 2.12 Å, 2 Cd at 2.26 Å
O ×2 at 0.8147 0.5000 0.4401; neighbours 3 V at 1.93–2.00 Å, 1 Mg at 2.28 Å
O ×2 at 0.1931 0.5000 0.5784; neighbours 3 V at 1.97–2.20 Å, 1 Mg at 2.18 Å
Volume 112.3 Å³ per formula unit, formation energy -2239 kJ/mol

### MgCd2V2O7
Space group P1 (No. 1), 12 atoms in the conventional cell
Cell: a = 5.410 Å, b = 5.669 Å, c = 5.688 Å, α = 67.21 °, β = 88.77 °, γ = 79.90 °
Mg ×1 at 0.7173 0.0054 0.7533; neighbours 5 O at 1.98–2.12 Å
V ×1 at 0.1132 0.2718 0.7547; neighbours 5 O at 1.72–2.13 Å
V ×1 at 0.8985 0.7188 0.2691; neighbours 5 O at 1.78–2.17 Å
Cd ×1 at 0.5106 0.3277 0.2591; neighbours 6 O at 2.20–2.53 Å
Cd ×1 at 0.4505 0.6819 0.6390; neighbours 5 O at 2.21–2.38 Å
O ×1 at 0.7400 0.9205 0.4363; neighbours 1 V at 1.85 Å, 1 Mg at 2.03 Å, 2 Cd at 2.25 Å
O ×1 at 0.2493 0.4024 0.9364; neighbours 1 V at 1.72 Å, 2 Cd at 2.20–2.24 Å
O ×1 at 0.3504 0.0721 0.6491; neighbours 1 V at 1.81 Å, 1 Mg at 2.01 Å, 2 Cd at 2.21–2.37 Å
O ×1 at 0.6961 0.6641 0.0535; neighbours 1 V at 1.81 Å, 1 Mg at 2.05 Å, 1 Cd at 2.21 Å
O ×1 at 0.9796 0.0022 0.9921; neighbours 2 V at 1.85–1.87 Å, 1 Mg at 1.98 Å
O ×1 at 0.2038 0.5657 0.4122; neighbours 2 V at 1.78–2.13 Å, 2 Cd at 2.22–2.32 Å
O ×1 at 0.7907 0.3882 0.5744; neighbours 2 V at 1.92–2.17 Å, 1 Mg at 2.12 Å, 2 Cd at 2.38–2.53 Å
Volume 158.1 Å³ per formula unit, formation energy -2426 kJ/mol

### Mg14CdVO16
Space group Pmmm (No. 47), 32 atoms in the conventional cell
Cell: a = 4.241 Å, b = 8.460 Å, c = 8.503 Å
Mg ×1 at 0.0000 0.5000 0.5000; neighbours 6 O at 2.07–2.12 Å
Mg ×1 at 0.0000 0.5000 0.0000; neighbours 6 O at 1.99–2.15 Å
Mg ×2 at 0.5000 0.0000 0.7465; neighbours 6 O at 2.10–2.16 Å
Mg ×2 at 0.5000 0.5000 0.7496; neighbours 6 O at 2.12 Å
Mg ×2 at 0.5000 0.2514 0.5000; neighbours 6 O at 2.10–2.13 Å
Mg ×2 at 0.5000 0.2551 0.0000; neighbours 6 O at 2.07–2.16 Å
Mg ×4 at 0.0000 0.2529 0.7484; neighbours 6 O at 2.09–2.14 Å
V ×1 at 0.0000 0.0000 0.5000; neighbours 6 O at 2.05–2.16 Å
Cd ×1 at 0.0000 0.0000 0.0000; neighbours 6 O at 2.12–2.24 Å
O ×2 at 0.0000 0.2552 0.5000; neighbours 5 Mg at 2.07–2.12 Å, 1 V at 2.16 Å
O ×2 at 0.0000 0.2650 0.0000; neighbours 5 Mg at 1.99–2.14 Å, 1 Cd at 2.24 Å
O ×4 at 0.5000 0.2493 0.7501; neighbours 6 Mg at 2.11–2.13 Å
O ×1 at 0.5000 0.0000 0.5000; neighbours 4 Mg at 2.10–2.13 Å, 2 V at 2.12 Å
O ×1 at 0.5000 0.0000 0.0000; neighbours 2 Cd at 2.12 Å, 4 Mg at 2.16 Å
O ×1 at 0.5000 0.5000 0.5000; neighbours 6 Mg at 2.10–2.12 Å
O ×1 at 0.5000 0.5000 0.0000; neighbours 6 Mg at 2.07–2.13 Å
O ×2 at 0.0000 0.0000 0.7413; neighbours 1 V at 2.05 Å, 4 Mg at 2.12–2.14 Å, 1 Cd at 2.20 Å
O ×2 at 0.0000 0.5000 0.7477; neighbours 6 Mg at 2.09–2.15 Å
Volume 305.1 Å³ per formula unit, formation energy -8990 kJ/mol

### MgCd2V2O7
Space group P1 (No. 1), 12 atoms in the conventional cell
Cell: a = 5.375 Å, b = 5.700 Å, c = 5.780 Å, α = 113.54 °, β = 93.22 °, γ = 95.95 °
Mg ×1 at 0.3705 0.0760 0.1635; neighbours 5 O at 2.01–2.11 Å
V ×1 at 0.8899 0.2500 0.2519; neighbours 5 O at 1.81–2.08 Å
V ×1 at 0.1243 0.7438 0.7017; neighbours 5 O at 1.70–2.15 Å
Cd ×1 at 0.5291 0.3567 0.7229; neighbours 6 O at 2.18–2.49 Å
Cd ×1 at 0.5360 0.6857 0.3329; neighbours 6 O at 2.17–2.48 Å
O ×1 at 0.2589 0.9351 0.5673; neighbours 1 V at 1.70 Å, 2 Cd at 2.28–2.47 Å
O ×1 at 0.6337 0.3057 0.0684; neighbours 1 V at 1.82 Å, 1 Mg at 2.07 Å, 2 Cd at 2.18–2.23 Å
O ×1 at 0.6817 0.0728 0.3807; neighbours 1 V at 1.81 Å, 1 Mg at 2.04 Å, 2 Cd at 2.17–2.26 Å
O ×1 at 0.3454 0.6945 0.9367; neighbours 1 V at 1.88 Å, 1 Mg at 2.03 Å, 2 Cd at 2.20–2.48 Å
O ×1 at 0.0190 0.0051 0.9912; neighbours 2 V at 1.83–1.91 Å, 1 Mg at 2.01 Å
O ×1 at 0.8075 0.5676 0.5614; neighbours 2 V at 1.85–2.08 Å, 2 Cd at 2.24–2.29 Å
O ×1 at 0.2165 0.3974 0.4118; neighbours 2 V at 1.88–2.15 Å, 1 Mg at 2.11 Å, 2 Cd at 2.44–2.49 Å
Volume 160.6 Å³ per formula unit, formation energy -2427 kJ/mol